PtBi2 polymorphs (computed, machine-learned potential, ±0.5 kcal/mol)

1) P-3m1, 77.8 Å³ per formula unit, energy above the lowest 4.8 kcal/mol; a = 4.037 Å, c = 5.512 Å
   Bi (0.667, 0.333, 0.265): 3 Pt at 2.75 Å, 3 Bi at 3.48 Å
   Pt (0.000, 0.000, 0.000): 6 Bi at 2.75 Å

2) Pbca, 76.0 Å³ per formula unit, energy above the lowest 0.4 kcal/mol; a = 6.713 Å, b = 6.788 Å, c = 13.335 Å
   Bi (0.373, 0.540, 0.685): 3 Pt at 2.74–2.76 Å, 2 Bi at 3.01–3.68 Å
   Bi (0.638, 0.807, 0.565): 3 Pt at 2.76 Å, 3 Bi at 3.01–3.68 Å
   Pt (0.502, 0.668, 0.871): 6 Bi at 2.74–2.76 Å

3) P31m, 75.9 Å³ per formula unit, energy above the lowest 4.5 kcal/mol; a = 6.570 Å, c = 6.089 Å
   Bi (0.000, 0.000, 0.346): 3 Pt at 2.73 Å, 3 Bi at 3.45 Å
   Bi (0.667, 0.333, 0.219): 3 Pt at 2.79 Å, 6 Bi at 3.62–3.70 Å
   Bi (0.611, 0.000, 0.726): 3 Pt at 2.81–2.82 Å, 9 Bi at 3.45–3.70 Å
   Pt (0.264, 0.000, 0.999): 6 Bi at 2.73–2.82 Å, 2 Pt at 3.00 Å

4) Pa-3, 74.5 Å³ per formula unit, energy above the lowest 0.0 kcal/mol; a = 6.680 Å
   Bi (0.371, 0.371, 0.371): 3 Pt at 2.76 Å, 1 Bi at 2.99 Å
   Pt (0.000, 0.000, 0.000): 6 Bi at 2.76 Å

* * *

PtC8N6 polymorphs (±7 meV/atom)

a) Cm, 238.1 Å³ per formula unit, energy above the lowest 23 meV/atom; a = 10.126 Å, b = 27.458 Å, c = 5.994 Å, β = 121.0 °
   Pt: 4 N at 1.94–1.98 Å
   C: 1 to 3 C at 1.38–1.41 Å, 0 to 1 N at 1.15 Å
   N: 1 C at 1.15 Å, 0 to 1 Pt at 1.94–1.98 Å
b) Pmna, 214.4 Å³ per formula unit, energy above the lowest 0 meV/atom; a = 6.984 Å, b = 3.672 Å, c = 16.719 Å
   Pt: 4 N at 1.95 Å
   C: 0 to 1 N at 1.16 Å, 1 to 3 C at 1.39–1.41 Å
   N: 1 C at 1.16 Å, 0 to 1 Pt at 1.95 Å

* * *

PtCN2 polymorphs

1) Cmmm, 51.1 Å³ per formula unit, relative energy 33 meV/atom; a = 3.096 Å, b = 6.467 Å, c = 5.103 Å
   Pt (0.500, 0.500, 0.000): 4 N at 2.04 Å
   C (0.000, 0.500, 0.500): 2 N at 1.22 Å
   N (0.000, 0.500, 0.260): 1 C at 1.22 Å, 2 Pt at 2.04 Å
2) P2/m, 47.3 Å³ per formula unit, relative energy 0 meV/atom; a = 3.032 Å, b = 3.122 Å, c = 5.042 Å, β = 97.9 °
   Pt (0.500, 0.000, 0.500): 4 N at 2.05 Å
   C (0.500, 0.500, 0.000): 2 N at 1.22 Å
   N (0.572, 0.500, 0.767): 1 C at 1.22 Å, 2 Pt at 2.05 Å

* * *

PtCd3 polymorphs

a) I4/mmm, 71.6 Å³ per formula unit, energy above the lowest 0 meV/atom
   Cd: 8 Cd at 2.90–2.96 Å, 4 Pt at 2.96 Å
   Cd: 4 Pt at 2.90 Å, 8 Cd at 2.96 Å
   Pt: 12 Cd at 2.90–2.96 Å

b) P6_3/mmc, 72.0 Å³ per formula unit, energy above the lowest 5 meV/atom
   Cd: 8 Cd at 2.87–3.02 Å, 4 Pt at 2.91–2.95 Å
   Pt: 12 Cd at 2.91–2.95 Å